Relaxed crystal structure (computed, machine-learned potential, ±0.03 eV per atom)

### CaFe3P3O13
Space group P2_1/m (No. 11), 40 atoms in the conventional cell
Cell: a = 7.500 Å, b = 6.305 Å, c = 10.123 Å, β = 100.03 °
Ca ×2; neighbours 7 O at 2.38–2.50 Å
Fe ×2; neighbours 6 O at 1.87–2.17 Å
Fe ×2; neighbours 5 O at 1.87–1.98 Å
Fe ×2; neighbours 6 O at 1.98–2.10 Å
P ×2; neighbours 4 O at 1.51–1.54 Å
P ×2; neighbours 4 O at 1.51–1.56 Å
P ×2; neighbours 4 O at 1.52–1.55 Å
O ×2; neighbours 1 P at 1.55 Å, 2 Fe at 1.96–2.13 Å
O ×4; neighbours 1 P at 1.54 Å, 1 Fe at 1.98 Å, 1 Ca at 2.50 Å
O ×2; neighbours 1 P at 1.51 Å, 1 Fe at 1.89 Å
O ×4; neighbours 1 P at 1.53 Å, 1 Fe at 2.00 Å, 1 Ca at 2.43 Å
O ×2; neighbours 1 P at 1.51 Å, 1 Fe at 1.95 Å
O ×2; neighbours 3 Fe at 1.87–1.98 Å
O ×2; neighbours 1 P at 1.53 Å, 1 Fe at 1.87 Å
O ×4; neighbours 1 P at 1.52 Å, 1 Fe at 1.97 Å, 1 Ca at 2.45 Å
O ×2; neighbours 1 P at 1.52 Å, 1 Fe at 2.17 Å, 1 Ca at 2.38 Å
O ×2; neighbours 1 P at 1.56 Å, 2 Fe at 2.10 Å
Volume 235.7 Å³ per formula unit, formation energy -48.48 eV per formula unit


Relaxed crystal structure (±0.03 eV/atom)

### CaFe12P8O48
Space group C2 (No. 5), 138 atoms in the conventional cell
Cell: a = 25.598 Å, b = 5.047 Å, c = 14.076 Å, β = 112.49 °
Ca ×2 at 0.0000 0.1470 0.5000; neighbours 8 O at 2.37–2.56 Å
Fe ×4 at 0.6602 0.4862 0.3560; neighbours 6 O at 1.86–2.46 Å
Fe ×4 at 0.8405 0.9948 0.1411; neighbours 6 O at 1.87–2.27 Å
Fe ×4 at 0.5170 0.5015 0.2662; neighbours 5 O at 1.65–2.13 Å
Fe ×4 at 0.6392 0.7267 0.6174; neighbours 6 O at 1.89–2.20 Å
Fe ×4 at 0.8614 0.7744 0.8822; neighbours 6 O at 1.87–2.16 Å
Fe ×4 at 0.7507 0.2462 0.2478; neighbours 6 O at 1.89–2.12 Å
P ×4 at 0.5746 0.2229 0.6533; neighbours 4 O at 1.50–1.56 Å
P ×4 at 0.9163 0.2866 0.8374; neighbours 4 O at 1.51–1.57 Å
P ×4 at 0.7132 0.2338 0.5748; neighbours 4 O at 1.51–1.57 Å
P ×4 at 0.7847 0.2598 0.9255; neighbours 4 O at 1.51–1.56 Å
O ×4 at 0.6978 0.0091 0.6367; neighbours 1 P at 1.57 Å, 2 Fe at 2.01–2.12 Å
O ×4 at 0.7982 0.4905 0.8653; neighbours 1 P at 1.56 Å, 2 Fe at 2.06–2.10 Å
O ×4 at 0.7288 0.6822 0.4250; neighbours 1 P at 1.51 Å, 1 Fe at 1.92 Å
O ×4 at 0.7747 0.7956 0.0768; neighbours 1 P at 1.52 Å, 1 Fe at 1.87 Å
O ×4 at 0.5884 0.4228 0.5829; neighbours 1 P at 1.55 Å, 1 Fe at 1.95 Å, 1 Ca at 2.40 Å
O ×4 at 0.9063 0.0792 0.9070; neighbours 1 P at 1.52 Å, 1 Fe at 1.87 Å
O ×4 at 0.5152 0.3161 0.6464; neighbours 1 P at 1.56 Å, 1 Fe at 1.96 Å, 1 Ca at 2.56 Å
O ×4 at 0.9736 0.2273 0.8256; neighbours 1 P at 1.57 Å, 1 Fe at 1.81 Å
O ×4 at 0.5561 0.7397 0.4001; neighbours 1 O at 1.31 Å, 1 Fe at 2.13 Å, 1 Ca at 2.41 Å
O ×4 at 0.9328 0.8778 0.0924; neighbours 2 O at 1.32–1.37 Å
O ×4 at 0.5697 0.9443 0.6050; neighbours 1 P at 1.55 Å, 1 Fe at 2.04 Å, 1 Ca at 2.37 Å
O ×4 at 0.9226 0.5545 0.8895; neighbours 1 P at 1.52 Å, 1 Fe at 1.89 Å
O ×4 at 0.6680 0.2455 0.4674; neighbours 1 P at 1.51 Å, 1 Fe at 1.93 Å
O ×4 at 0.8285 0.2556 0.0344; neighbours 1 P at 1.51 Å, 1 Fe at 1.93 Å
O ×4 at 0.6815 0.2933 0.2642; neighbours 3 Fe at 1.86–1.93 Å
O ×4 at 0.8247 0.1947 0.2383; neighbours 3 Fe at 1.87–1.97 Å
O ×4 at 0.7109 0.4993 0.6293; neighbours 1 P at 1.56 Å, 2 Fe at 2.05–2.11 Å
O ×4 at 0.7871 0.9965 0.8714; neighbours 1 P at 1.54 Å, 2 Fe at 2.03–2.16 Å
O ×4 at 0.5765 0.3338 0.2970; neighbours 2 Fe at 1.65–2.12 Å
O ×4 at 0.9327 0.0515 0.1669; neighbours 1 O at 1.37 Å, 2 Fe at 2.09–2.26 Å
O ×4 at 0.6109 0.7264 0.4490; neighbours 1 O at 1.31 Å, 2 Fe at 2.20–2.46 Å
O ×4 at 0.8814 0.7780 0.0457; neighbours 1 O at 1.32 Å, 2 Fe at 2.16–2.27 Å
O ×4 at 0.6188 0.2165 0.7603; neighbours 1 P at 1.50 Å, 1 Fe at 1.97 Å
O ×4 at 0.8700 0.2871 0.7309; neighbours 1 P at 1.51 Å, 1 Fe at 1.92 Å
Volume 840.1 Å³ per formula unit, formation energy -1.760 eV/atom